## Crystal structures (computed, ±1.2 kcal/mol per atom)

ZnH10C2N8S2O6
Space group C2/c (No. 15), 116 atoms in the conventional cell
Cell: a = 10.806 Å, b = 7.541 Å, c = 14.150 Å, β = 101.22 °
Zn ×4 at 0.5000 0.8344 0.2500; neighbours 2 N at 2.08 Å, 2 S at 2.26 Å
H ×8 at 0.6417 0.1005 0.3342; neighbours 1 N at 1.03 Å
H ×8 at 0.7165 0.9768 0.4894; neighbours 1 N at 1.03 Å
H ×8 at 0.6432 0.8266 0.6057; neighbours 1 N at 1.02 Å
H ×8 at 0.7286 0.9257 0.3225; neighbours 1 N at 1.02 Å
H ×8 at 0.5047 0.6974 0.5758; neighbours 1 N at 1.01 Å
C ×8 at 0.5618 0.8112 0.4630; neighbours 2 N at 1.32–1.34 Å, 1 S at 1.72 Å
S ×8 at 0.4400 0.7189 0.3818; neighbours 1 C at 1.72 Å, 1 Zn at 2.26 Å
N ×8 at 0.6462 0.9652 0.3414; neighbours 2 H at 1.02 Å, 1 N at 1.41 Å, 1 Zn at 2.08 Å
N ×8 at 0.6490 0.9179 0.4379; neighbours 1 H at 1.03 Å, 1 C at 1.34 Å, 1 N at 1.41 Å
N ×8 at 0.5712 0.7759 0.5557; neighbours 2 H at 1.01 Å, 1 C at 1.32 Å
N ×8 at 0.8259 0.0631 0.6666; neighbours 3 O at 1.24 Å
O ×8 at 0.7797 0.9183 0.6862; neighbours 1 N at 1.25 Å
O ×8 at 0.8353 0.0977 0.5816; neighbours 1 N at 1.25 Å
O ×8 at 0.3611 0.6729 0.7318; neighbours 1 N at 1.24 Å
Volume 282.7 Å³ per formula unit, formation energy -186 kcal/mol

---

MgCd2Mo2O8
Space group C2 (No. 5), 26 atoms in the conventional cell
Cell: a = 6.585 Å, b = 14.499 Å, c = 5.048 Å, β = 130.28 °
Mg ×2 at 0.0000 0.7296 0.5000; neighbours 4 O at 1.96–1.98 Å
Cd ×2 at 0.0000 0.3930 0.5000; neighbours 6 O at 2.17–2.62 Å
Cd ×2 at 0.0000 0.5819 0.0000; neighbours 6 O at 2.20–2.41 Å
Mo ×2 at 0.5000 0.4254 0.5000; neighbours 6 O at 1.88–2.18 Å
Mo ×2 at 0.5000 0.5689 0.0000; neighbours 6 O at 1.87–2.24 Å
O ×4 at 0.7521 0.6547 0.0830; neighbours 1 Mo at 1.89 Å, 1 Mg at 1.96 Å, 1 Cd at 2.20 Å
O ×4 at 0.2692 0.4626 0.0312; neighbours 2 Mo at 1.88–2.24 Å, 2 Cd at 2.28–2.41 Å
O ×4 at 0.6940 0.3318 0.4893; neighbours 1 Mo at 1.89 Å, 1 Mg at 1.98 Å, 1 Cd at 2.17 Å
O ×4 at 0.2807 0.5291 0.5390; neighbours 2 Mo at 1.87–2.18 Å, 2 Cd at 2.21–2.62 Å
Volume 183.9 Å³ per formula unit, formation energy -562 kcal/mol

---

Cu2AlGaAs2O10
Space group P2_1 (No. 4), 32 atoms in the conventional cell
Cell: a = 5.641 Å, b = 10.228 Å, c = 7.342 Å, β = 100.21 °
Al ×2 at 0.8129 0.3247 0.8570; neighbours 4 O at 1.74–1.76 Å
Ga ×2 at 0.6854 0.6770 0.1414; neighbours 4 O at 1.81–1.84 Å
Cu ×2 at 0.3385 0.3596 0.5362; neighbours 5 O at 1.94–2.40 Å
Cu ×2 at 0.1609 0.6397 0.4593; neighbours 5 O at 1.94–2.38 Å
As ×2 at 0.6741 0.6094 0.7212; neighbours 4 O at 1.67–1.70 Å
As ×2 at 0.8220 0.3886 0.2740; neighbours 4 O at 1.67–1.70 Å
O ×2 at 0.6177 0.7065 0.8914; neighbours 1 As at 1.67 Å, 1 Ga at 1.83 Å
O ×2 at 0.8756 0.2977 0.0969; neighbours 1 As at 1.67 Å, 1 Al at 1.76 Å
O ×2 at 0.4112 0.5398 0.6185; neighbours 1 As at 1.70 Å, 2 Cu at 1.95 Å
O ×2 at 0.0854 0.4588 0.3749; neighbours 1 As at 1.70 Å, 2 Cu at 1.97 Å
O ×2 at 0.5184 0.2819 0.7604; neighbours 1 Al at 1.74 Å, 1 Ga at 1.81 Å, 1 Cu at 1.94 Å
O ×2 at 0.9921 0.7237 0.2375; neighbours 1 Al at 1.74 Å, 1 Ga at 1.81 Å, 1 Cu at 1.94 Å
O ×2 at 0.7963 0.6924 0.5646; neighbours 1 As at 1.67 Å, 2 Cu at 1.96–2.38 Å
O ×2 at 0.7051 0.3043 0.4319; neighbours 1 As at 1.67 Å, 2 Cu at 1.96–2.40 Å
O ×2 at 0.8631 0.4898 0.8088; neighbours 1 As at 1.67 Å, 1 Al at 1.76 Å
O ×2 at 0.6233 0.5061 0.1929; neighbours 1 As at 1.68 Å, 1 Ga at 1.84 Å
Volume 208.5 Å³ per formula unit, formation energy -659 kcal/mol


## Bi2O3 with oxides of the alkali metals (±0.2 eV)

element	reaction	reaction energy per formula unit formed (eV)
Na	Na2O + 2 Bi2O3 = Na2Bi4O7	-1.31
Rb	Rb2O + 2 Bi2O3 = Rb2Bi4O7	-2.55
Cs	Cs2O + 2 Bi2O3 = Cs2Bi4O7	-2.38


## Polymorphs of Os (±0.6 kJ/mol)

A) P2_1/c, 14.4 Å³ per formula unit, relative energy 25.3 kJ/mol; a = 5.083 Å, b = 4.615 Å, c = 5.095 Å, β = 105.0 °
   Os (0.892, 0.338, 0.295): 11 Os at 2.57–2.72 Å
   Os (0.361, 0.342, 0.139): 11 Os at 2.61–2.79 Å
B) P6_3/mmc, 13.9 Å³ per formula unit, relative energy 0.0 kJ/mol; a = 2.730 Å, c = 4.310 Å
   Os (0.333, 0.667, 0.250): 12 Os at 2.67–2.73 Å
C) R-3m, 14.0 Å³ per formula unit, relative energy 7.1 kJ/mol; a = 2.719 Å, c = 26.149 Å
   Os (0.000, 0.000, 0.291): 12 Os at 2.68–2.73 Å
   Os (0.667, 0.333, 0.459): 12 Os at 2.64–2.72 Å
D) Fm-3m, 14.0 Å³ per formula unit, relative energy 15.1 kJ/mol; a = 3.825 Å
   Os (0.000, 0.000, 0.000): 12 Os at 2.70 Å


## QOs2, Q = Ti, Zr and Hf, space group P6_3/mmc (No. 194) (±0.05 eV per atom)

compound,a (Å),c (Å),volume per formula unit (Å³),Q–Os distance (Å),formation energy (eV per formula unit)
TiOs2,5.096,8.286,46.6,2.96,-0.43
ZrOs2,5.189,8.534,49.7,3.03,-1.14
HfOs2,5.171,8.501,49.2,3.02,-1.19


## Crystal structures (±6 kJ/mol per atom)

TmOs3
Space group P2_1/m (No. 11), 8 atoms in the conventional cell
Cell: a = 5.281 Å, b = 4.207 Å, c = 6.890 Å, β = 111.75 °
Tm ×2 at 0.2859 0.7500 0.5694
Os ×2 at 0.1111 0.2500 0.2151
Os ×2 at 0.1996 0.2500 0.8609
Os ×2 at 0.6529 0.2500 0.8668
Volume 71.1 Å³ per formula unit, formation energy 86 kJ/mol

---

Tm3Os
Space group Pnma (No. 62), 16 atoms in the conventional cell
Cell: a = 7.363 Å, b = 8.878 Å, c = 6.098 Å
Tm ×4 at 0.0358 0.2500 0.6229
Tm ×8 at 0.1742 0.0613 0.1579
Os ×4 at 0.3796 0.2500 0.4548
Volume 99.6 Å³ per formula unit, formation energy -95 kJ/mol

---

TmOs2
Space group P6_3/mmc (No. 194), 12 atoms in the conventional cell
Cell: a = 5.263 Å, c = 8.694 Å
Tm ×4 at 0.3333 0.6667 0.4344
Os ×2 at 0.0000 0.0000 0.5000
Os ×6 at 0.8280 0.1720 0.2500
Volume 52.1 Å³ per formula unit, formation energy -96 kJ/mol

---

UOs2
Space group P6_3/mmc (No. 194), 12 atoms in the conventional cell
Cell: a = 5.318 Å, c = 8.554 Å
U ×4 at 0.3333 0.6667 0.4262
Os ×2 at 0.0000 0.0000 0.5000
Os ×6 at 0.8294 0.1706 0.2500
Volume 52.4 Å³ per formula unit, formation energy -44 kJ/mol

---

V4Os
Space group Fmmm (No. 69), 20 atoms in the conventional cell
Cell: a = 2.990 Å, b = 4.376 Å, c = 20.840 Å
V ×8 at 0.0000 0.0000 0.8999
V ×8 at 0.5000 0.0000 0.8003
Os ×4 at 0.0000 0.0000 0.5000
Volume 68.2 Å³ per formula unit, formation energy -52 kJ/mol

---

VOs
Space group Pm-3m (No. 221), 2 atoms in the conventional cell
Cell: a = 3.006 Å
V ×1 at 0.0000 0.0000 0.0000
Os ×1 at 0.5000 0.5000 0.5000
Volume 27.2 Å³ per formula unit, formation energy -47 kJ/mol

---

V2WOs
Space group Fm-3m (No. 225), 16 atoms in the conventional cell
Cell: a = 6.067 Å
V ×8 at 0.7500 0.2500 0.7500
Os ×4 at 0.5000 0.5000 0.5000
W ×4 at 0.5000 0.0000 0.5000
Volume 55.8 Å³ per formula unit, formation energy -97 kJ/mol

---

W2Os
Space group P4_2/mnm (No. 136), 30 atoms in the conventional cell
Cell: a = 9.624 Å, c = 4.958 Å
Os ×2 at 0.0000 0.0000 0.5000
Os ×8 at 0.9318 0.7376 0.5000
W ×4 at 0.6025 0.3975 0.5000
W ×8 at 0.8696 0.4626 0.5000
W ×8 at 0.8195 0.1805 0.2491
Volume 45.9 Å³ per formula unit, formation energy 6 kJ/mol


## Formation energy in eV per formula unit of AOs4X12, Im-3 (±0.05 eV per atom)

| A \ X | P | As | Sb |
| --- | --- | --- | --- |
| La | -11.21 | -7.37 | -4.60 |
| Ce | -11.49 | -7.46 | -4.50 |
| Pr | -11.12 |  | -4.34 |
| Nd | -11.03 | -7.05 | -4.20 |